Crystal structures (computed, from a machine-learned potential, ±0.03 eV/atom)

### MgPb2V4O12
Space group C2/m (No. 12), 38 atoms in the conventional cell
Cell: a = 15.266 Å, b = 3.620 Å, c = 9.618 Å, β = 105.65 °
Mg ×2; neighbours 6 O at 2.03–2.25 Å
V ×4; neighbours 5 O at 1.63–2.05 Å
V ×4; neighbours 5 O at 1.66–1.95 Å
Pb ×4; neighbours 7 O at 2.25–2.89 Å
O ×4; neighbours 3 V at 1.93–2.05 Å, 1 Mg at 2.03 Å
O ×4; neighbours 3 V at 1.92–1.95 Å
O ×4; neighbours 1 V at 1.63 Å, 2 Pb at 2.89 Å
O ×4; neighbours 1 V at 1.91 Å, 2 Mg at 2.25 Å, 1 Pb at 2.25 Å
O ×4; neighbours 1 V at 1.67 Å, 2 Pb at 2.52 Å
O ×4; neighbours 1 V at 1.66 Å, 2 Pb at 2.56 Å
Volume 255.9 Å³ per formula unit, formation energy -2.221 eV/atom

### MgPbVO3
Space group Pmm2 (No. 25), 6 atoms in the conventional cell
Cell: a = 3.494 Å, b = 3.977 Å, c = 6.652 Å
Mg ×1; neighbours 3 O at 1.97–1.99 Å
V ×1; neighbours 5 O at 1.86–1.99 Å
Pb ×1; neighbours 4 O at 2.32–2.74 Å
O ×1; neighbours 1 V at 1.86 Å, 2 Mg at 1.99 Å
O ×1; neighbours 1 Mg at 1.97 Å, 2 V at 1.99 Å, 2 Pb at 2.74 Å
O ×1; neighbours 2 V at 1.97 Å, 2 Pb at 2.32 Å
Volume 92.5 Å³ per formula unit, formation energy -1.750 eV/atom

### MgPb2V4O12
Space group P-1 (No. 2), 19 atoms in the conventional cell
Cell: a = 3.613 Å, b = 8.085 Å, c = 10.669 Å, α = 67.94 °, β = 87.93 °, γ = 77.48 °
Mg ×1; neighbours 4 O at 1.96–2.06 Å
V ×2; neighbours 5 O at 1.65–1.94 Å
V ×2; neighbours 5 O at 1.64–2.05 Å
Pb ×2; neighbours 7 O at 2.37–2.71 Å
O ×2; neighbours 3 V at 1.91–1.94 Å
O ×2; neighbours 3 V at 1.92–2.05 Å, 1 Pb at 2.66 Å
O ×2; neighbours 1 V at 1.65 Å, 1 Mg at 2.06 Å
O ×2; neighbours 1 V at 1.64 Å, 2 Pb at 2.70 Å
O ×2; neighbours 1 V at 1.94 Å, 1 Mg at 1.96 Å, 2 Pb at 2.37–2.40 Å
O ×2; neighbours 1 V at 1.67 Å, 2 Pb at 2.61–2.65 Å
Volume 281.6 Å³ per formula unit, formation energy -2.157 eV/atom

### MgPb2V4O12
Space group P1 (No. 1), 19 atoms in the conventional cell
Cell: a = 3.729 Å, b = 8.097 Å, c = 9.727 Å, α = 70.40 °, β = 87.89 °, γ = 79.42 °
Mg ×1; neighbours 5 O at 1.96–2.26 Å
V ×1; neighbours 5 O at 1.65–1.95 Å
V ×1; neighbours 5 O at 1.61–2.01 Å
V ×1; neighbours 5 O at 1.64–1.95 Å
V ×1; neighbours 5 O at 1.65–1.96 Å
Pb ×1; neighbours 7 O at 2.32–2.95 Å
Pb ×1; neighbours 5 O at 2.21–2.88 Å
O ×1; neighbours 3 V at 1.95 Å, 1 Pb at 2.90 Å
O ×1; neighbours 3 V at 1.93–2.01 Å, 1 Mg at 2.26 Å
O ×1; neighbours 3 V at 1.92–1.95 Å
O ×1; neighbours 3 V at 1.89–1.94 Å
O ×1; neighbours 1 V at 1.68 Å, 2 Pb at 2.29–2.88 Å
O ×1; neighbours 1 V at 1.61 Å, 1 Pb at 2.95 Å
O ×1; neighbours 1 V at 1.65 Å, 1 Mg at 2.11 Å
O ×1; neighbours 1 V at 1.64 Å, 1 Pb at 2.49 Å
O ×1; neighbours 1 V at 1.65 Å, 2 Pb at 2.51–2.85 Å
O ×1; neighbours 1 V at 1.92 Å, 2 Mg at 1.99–2.02 Å, 1 Pb at 2.42 Å
O ×1; neighbours 1 V at 1.92 Å, 1 Mg at 1.96 Å, 2 Pb at 2.32–2.36 Å
O ×1; neighbours 1 V at 1.71 Å, 2 Pb at 2.21–2.81 Å
Volume 271.9 Å³ per formula unit, formation energy -2.180 eV/atom

### MgPb2W2O8
Space group P1 (No. 1), 13 atoms in the conventional cell
Cell: a = 4.902 Å, b = 6.987 Å, c = 7.002 Å, α = 115.39 °, β = 96.15 °, γ = 106.08 °
Mg ×1; neighbours 4 O at 1.93–2.05 Å
Pb ×1; neighbours 4 O at 2.18–2.48 Å
Pb ×1; neighbours 4 O at 2.19–2.80 Å
W ×1; neighbours 6 O at 1.76–2.20 Å, 1 W at 2.63 Å
W ×1; neighbours 6 O at 1.80–2.12 Å, 1 W at 2.63 Å
O ×1; neighbours 1 W at 1.76 Å, 1 Mg at 1.93 Å
O ×1; neighbours 1 Mg at 1.94 Å, 2 W at 2.05–2.20 Å, 1 Pb at 2.40 Å
O ×1; neighbours 2 W at 1.96–1.98 Å, 1 Pb at 2.80 Å
O ×1; neighbours 1 W at 2.01 Å, 2 Pb at 2.18–2.21 Å
O ×1; neighbours 2 W at 1.99 Å, 1 Pb at 2.26 Å
O ×1; neighbours 1 W at 1.80 Å, 1 Mg at 1.93 Å
O ×1; neighbours 1 Mg at 2.05 Å, 1 W at 2.12 Å, 2 Pb at 2.19–2.48 Å
O ×1; neighbours 2 W at 2.00–2.03 Å, 1 Pb at 2.32 Å
Volume 201.0 Å³ per formula unit, formation energy -1.889 eV/atom

### MgPb2WO6
Space group Fm-3m (No. 225), 40 atoms in the conventional cell
Cell: a = 7.922 Å
Mg ×4; neighbours 6 O at 2.05 Å
Pb ×8; neighbours 12 O at 2.80 Å
W ×4; neighbours 6 O at 1.91 Å
O ×24; neighbours 1 W at 1.91 Å, 1 Mg at 2.05 Å, 4 Pb at 2.80 Å
Volume 124.3 Å³ per formula unit, formation energy -2.010 eV/atom